# Crystal structures (computed, from a machine-learned potential, ±0.03 eV/atom)

Ba9La2S12
Space group C2/m (No. 12), 46 atoms in the conventional cell
Cell: a = 7.681 Å, b = 13.304 Å, c = 14.599 Å, β = 100.10 °
Ba ×4 at 0.2586 0.5000 0.7414; neighbours 6 S at 3.03–3.23 Å
Ba ×2 at 0.0000 0.5000 0.0000; neighbours 6 S at 3.14–3.18 Å
Ba ×8 at 0.7410 0.3392 0.7411; neighbours 6 S at 3.03–3.23 Å
Ba ×4 at 0.0000 0.8306 0.0000; neighbours 6 S at 3.16–3.18 Å
La ×4 at 0.0000 0.3334 0.5000; neighbours 6 S at 2.94 Å
S ×8 at 0.8554 0.8177 0.6131; neighbours 2 La at 2.94 Å, 3 Ba at 3.03–3.23 Å
S ×8 at 0.1231 0.3336 0.8689; neighbours 6 Ba at 3.16–3.19 Å
S ×4 at 0.9022 0.5000 0.6131; neighbours 2 La at 2.94 Å, 3 Ba at 3.03–3.23 Å
S ×4 at 0.6242 0.5000 0.8744; neighbours 6 Ba at 3.12–3.16 Å
Volume 734.4 Å³ per formula unit, formation energy -2.413 eV/atom

---

BaLa2S4
Space group I-42d (No. 122), 28 atoms in the conventional cell
Cell: a = 8.881 Å, c = 8.844 Å
Ba ×4 at 0.0000 0.0000 0.5000; neighbours 8 S at 3.07–3.21 Å
La ×8 at 0.2500 0.3728 0.3750; neighbours 8 S at 2.90–3.17 Å
S ×16 at 0.5782 0.3312 0.3107; neighbours 4 La at 2.90–3.17 Å, 2 Ba at 3.07–3.21 Å
Volume 174.4 Å³ per formula unit, formation energy -2.491 eV/atom

---

BaLa2Si2S8
Space group Cc (No. 9), 52 atoms in the conventional cell
Cell: a = 15.535 Å, b = 9.255 Å, c = 10.326 Å, β = 118.61 °
Ba ×4 at 0.6711 0.9238 0.7412; neighbours 8 S at 3.03–3.72 Å
La ×4 at 0.8434 0.4038 0.7525; neighbours 8 S at 2.86–3.09 Å
La ×4 at 0.9990 0.9438 0.7542; neighbours 8 S at 2.83–3.26 Å
Si ×4 at 0.4135 0.7610 0.4821; neighbours 4 S at 2.10–2.14 Å
Si ×4 at 0.0858 0.7665 0.5183; neighbours 4 S at 2.09–2.14 Å
S ×4 at 0.5522 0.6657 0.5582; neighbours 1 Si at 2.10 Å, 2 La at 3.01–3.26 Å, 1 Ba at 3.06 Å
S ×4 at 0.9133 0.4765 0.5499; neighbours 1 Si at 2.11 Å, 2 La at 2.86–2.94 Å, 1 Ba at 3.55 Å
S ×4 at 0.8389 0.1364 0.5721; neighbours 1 Si at 2.14 Å, 2 La at 2.90–3.08 Å, 1 Ba at 3.20 Å
S ×4 at 0.9405 0.8474 0.4449; neighbours 1 Si at 2.14 Å, 3 La at 2.96–3.19 Å
S ×4 at 0.5665 0.0605 0.4243; neighbours 1 Si at 2.09 Å, 2 Ba at 3.03–3.14 Å, 1 La at 3.06 Å
S ×4 at 0.6678 0.3998 0.4516; neighbours 1 Si at 2.11 Å, 2 La at 2.83–3.00 Å, 1 Ba at 3.72 Å
S ×4 at 0.1630 0.7703 0.7539; neighbours 1 Si at 2.14 Å, 2 La at 3.01–3.07 Å, 1 Ba at 3.21 Å
S ×4 at 0.3451 0.7624 0.2468; neighbours 1 Si at 2.14 Å, 2 La at 3.03–3.09 Å, 1 Ba at 3.18 Å
Volume 325.8 Å³ per formula unit, formation energy -1.810 eV/atom

---

BaZnLa2S5
Space group I4/mcm (No. 140), 36 atoms in the conventional cell
Cell: a = 7.936 Å, c = 13.593 Å
Ba ×4 at 0.5000 0.5000 0.2500; neighbours 10 S at 3.39 Å
La ×8 at 0.1617 0.3383 0.5000; neighbours 8 S at 2.81–3.10 Å
Zn ×4 at 0.5000 0.0000 0.2500; neighbours 4 S at 2.29 Å
S ×16 at 0.3493 0.8493 0.1363; neighbours 1 Zn at 2.29 Å, 3 La at 2.81–3.10 Å, 2 Ba at 3.39 Å
S ×4 at 0.5000 0.5000 0.5000; neighbours 4 La at 2.98 Å, 2 Ba at 3.40 Å
Volume 214.0 Å³ per formula unit, formation energy -2.184 eV/atom